## Relaxed crystal structures (calculated, from a machine-learned potential, ±4 kJ/mol per atom)

NiMnU2Se6
Space group C2/m (No. 12), 20 atoms in the conventional cell
Cell: a = 12.239 Å, b = 3.894 Å, c = 9.112 Å, β = 90.26 °
U ×4 at 0.2538 0.0000 0.2543; neighbours 8 Se at 2.85–3.13 Å
Mn ×2 at 0.5000 0.0000 0.0000; neighbours 6 Se at 2.56–2.70 Å
Ni ×2 at 0.0000 0.5000 0.5000; neighbours 6 Se at 2.43–2.63 Å
Se ×4 at 0.3613 0.5000 0.4473; neighbours 2 Ni at 2.63 Å, 3 U at 2.93–3.07 Å
Se ×4 at 0.3539 0.5000 0.0574; neighbours 2 Mn at 2.70 Å, 3 U at 2.92–3.13 Å
Se ×4 at 0.0836 0.5000 0.2582; neighbours 1 Ni at 2.43 Å, 1 Mn at 2.56 Å, 2 U at 2.85 Å
Volume 217.2 Å³ per formula unit, formation energy -1150 kJ/mol

CuCNS
Space group P6_3mc (No. 186), 8 atoms in the conventional cell
Cell: a = 3.831 Å, c = 10.966 Å
Cu ×2 at 0.3333 0.6667 0.9982; neighbours 1 N at 1.93 Å, 3 S at 2.32 Å
C ×2 at 0.6667 0.3333 0.7805; neighbours 1 N at 1.16 Å, 1 S at 1.67 Å
S ×2 at 0.3333 0.6667 0.4331; neighbours 1 C at 1.67 Å, 3 Cu at 2.32 Å
N ×2 at 0.3333 0.6667 0.1745; neighbours 1 C at 1.16 Å, 1 Cu at 1.93 Å
Volume 69.7 Å³ per formula unit, formation energy 49 kJ/mol

BaZn2As2O8
Space group P2_1/c (No. 14), 52 atoms in the conventional cell
Cell: a = 8.770 Å, b = 9.983 Å, c = 9.402 Å, β = 91.59 °
Ba ×4 at 0.2521 0.9154 0.8922; neighbours 9 O at 2.70–3.59 Å
Zn ×4 at 0.5789 0.6853 0.0559; neighbours 4 O at 1.92–1.97 Å
Zn ×4 at 0.0699 0.9251 0.2815; neighbours 4 O at 1.92–1.98 Å
As ×4 at 0.5599 0.4147 0.2438; neighbours 4 O at 1.67–1.69 Å
As ×4 at 0.0512 0.2012 0.4329; neighbours 4 O at 1.67–1.69 Å
O ×4 at 0.7369 0.4247 0.3169; neighbours 1 As at 1.68 Å, 1 Zn at 1.95 Å, 1 Ba at 2.74 Å
O ×4 at 0.7829 0.6403 0.0048; neighbours 1 As at 1.67 Å, 1 Zn at 1.92 Å
O ×4 at 0.4396 0.6966 0.8889; neighbours 1 As at 1.67 Å, 1 Zn at 1.97 Å, 1 Ba at 2.73 Å
O ×4 at 0.0795 0.6967 0.9395; neighbours 1 As at 1.68 Å, 1 Zn at 1.92 Å, 1 Ba at 2.70 Å
O ×4 at 0.5522 0.8699 0.1212; neighbours 1 As at 1.69 Å, 1 Zn at 1.96 Å, 2 Ba at 2.75–3.38 Å
O ×4 at 0.0147 0.8962 0.7022; neighbours 1 As at 1.69 Å, 1 Zn at 1.94 Å, 1 Ba at 2.71 Å
O ×4 at 0.4875 0.9374 0.6910; neighbours 1 As at 1.68 Å, 1 Zn at 1.95 Å, 1 Ba at 2.85 Å
O ×4 at 0.9369 0.6382 0.6210; neighbours 1 As at 1.69 Å, 1 Zn at 1.98 Å, 2 Ba at 2.77–3.59 Å
Volume 205.7 Å³ per formula unit, formation energy -2573 kJ/mol

K2NaSbCl6
Space group Fm-3m (No. 225), 40 atoms in the conventional cell
Cell: a = 10.516 Å
K ×8 at 0.7500 0.2500 0.2500; neighbours 12 Cl at 3.72 Å
Na ×4 at 0.0000 0.5000 0.0000; neighbours 6 Cl at 2.65 Å
Sb ×4 at 0.5000 0.5000 0.0000; neighbours 6 Cl at 2.61 Å
Cl ×24 at 0.7480 0.5000 0.0000; neighbours 1 Sb at 2.61 Å, 1 Na at 2.65 Å, 4 K at 3.72 Å
Volume 290.7 Å³ per formula unit, formation energy -1619 kJ/mol

## Relaxed crystal structures (±0.03 eV/atom)

### ZnCr2P2O8
Space group P-1 (No. 2), 52 atoms in the conventional cell
Cell: a = 5.041 Å, b = 9.275 Å, c = 13.774 Å, α = 91.44 °, β = 98.00 °, γ = 104.46 °
Zn ×2; neighbours 4 O at 1.88–2.13 Å
Zn ×2; neighbours 4 O at 1.89–2.23 Å
Cr ×2; neighbours 5 O at 1.99–2.54 Å
Cr ×2; neighbours 5 O at 2.02–2.53 Å
Cr ×1; neighbours 4 O at 1.96–2.08 Å
Cr ×2; neighbours 5 O at 2.02–2.20 Å
Cr ×1; neighbours 4 O at 2.00–2.03 Å
P ×2; neighbours 4 O at 1.51–1.56 Å
P ×2; neighbours 4 O at 1.48–1.59 Å
P ×2; neighbours 4 O at 1.50–1.55 Å
P ×2; neighbours 4 O at 1.50–1.57 Å
O ×2; neighbours 1 P at 1.52 Å, 1 Cr at 1.96 Å
O ×2; neighbours 1 P at 1.55 Å, 1 Cr at 1.99 Å, 1 Zn at 2.11 Å
O ×2; neighbours 1 P at 1.53 Å, 1 Cr at 2.00 Å
O ×2; neighbours 1 P at 1.55 Å, 1 Zn at 1.99 Å, 1 Cr at 2.53 Å
O ×2; neighbours 1 P at 1.56 Å, 2 Cr at 2.08 Å
O ×2; neighbours 1 P at 1.48 Å, 1 Cr at 2.20 Å
O ×2; neighbours 1 P at 1.54 Å, 1 Zn at 1.96 Å, 1 Cr at 2.54 Å
O ×2; neighbours 1 P at 1.55 Å, 1 Cr at 2.12 Å, 1 Zn at 2.13 Å
O ×2; neighbours 1 P at 1.55 Å, 1 Cr at 2.02 Å, 1 Zn at 2.10 Å
O ×2; neighbours 1 P at 1.56 Å, 2 Cr at 2.02 Å
O ×2; neighbours 1 P at 1.50 Å, 1 Zn at 1.88 Å
O ×2; neighbours 1 P at 1.59 Å, 2 Cr at 2.10–2.18 Å, 1 Zn at 2.23 Å
O ×2; neighbours 1 P at 1.51 Å, 1 Zn at 1.89 Å
O ×2; neighbours 1 P at 1.55 Å, 2 Cr at 2.02–2.05 Å
O ×2; neighbours 1 P at 1.57 Å, 2 Cr at 2.03 Å
O ×2; neighbours 1 P at 1.50 Å, 1 Cr at 2.02 Å
Volume 154.1 Å³ per formula unit, formation energy -2.267 eV/atom

---

### Na3InGaP3O12
Space group P1 (No. 1), 80 atoms in the conventional cell
Cell: a = 8.761 Å, b = 8.773 Å, c = 12.491 Å, α = 89.85 °, β = 89.88 °, γ = 89.63 °
Na: neighbours 6 to 9 O at 2.27–3.02 Å
In: neighbours 6 O at 2.01–2.20 Å
Ga: neighbours 6 O at 1.87–2.10 Å
P: neighbours 4 O at 1.50–1.55 Å
O: neighbours 1 P at 1.50–1.55 Å, 0 to 1 In at 2.01–2.20 Å, 0 to 3 Na at 2.27–3.02 Å, 0 to 1 Ga at 1.87–2.10 Å
Volume 240.0 Å³ per formula unit, formation energy -2.473 eV/atom

---

### NaPb4As3O12
Space group P6_3 (No. 173), 40 atoms in the conventional cell
Cell: a = 9.963 Å, c = 7.265 Å
Na ×2; neighbours 6 O at 2.43–2.58 Å
As ×6; neighbours 4 O at 1.67–1.70 Å
Pb ×6; neighbours 6 O at 2.23–2.90 Å
Pb ×2; neighbours 9 O at 2.41–2.91 Å
O ×6; neighbours 1 As at 1.69 Å, 2 Pb at 2.50–2.57 Å
O ×6; neighbours 1 As at 1.69 Å, 3 Pb at 2.42–2.82 Å
O ×6; neighbours 1 As at 1.70 Å, 2 Pb at 2.23–2.91 Å, 1 Na at 2.58 Å
O ×6; neighbours 1 As at 1.67 Å, 2 Pb at 2.41–2.90 Å, 1 Na at 2.43 Å
Volume 312.3 Å³ per formula unit, formation energy -1.541 eV/atom

---

### Li9Mn7O16
Space group P-1 (No. 2), 32 atoms in the conventional cell
Cell: a = 5.233 Å, b = 6.378 Å, c = 8.487 Å, α = 97.06 °, β = 93.53 °, γ = 94.76 °
Li ×2; neighbours 6 O at 2.01–2.20 Å
Li ×2; neighbours 6 O at 2.00–2.17 Å
Li ×2; neighbours 5 O at 2.01–2.10 Å
Li ×2; neighbours 6 O at 2.07–2.49 Å
Li ×1; neighbours 6 O at 2.01–2.24 Å
Mn ×2; neighbours 6 O at 1.89–1.94 Å, 2 Mn at 2.78–2.81 Å
Mn ×1; neighbours 6 O at 1.91–2.23 Å
Mn ×2; neighbours 6 O at 1.90–2.22 Å
Mn ×2; neighbours 6 O at 1.92–2.24 Å, 2 Mn at 2.81 Å
O ×2; neighbours 2 Mn at 1.89 Å, 4 Li at 2.07–2.24 Å
O ×2; neighbours 3 Mn at 1.91–2.21 Å, 3 Li at 2.08–2.17 Å
O ×2; neighbours 3 Mn at 1.92–2.21 Å, 3 Li at 2.06–2.20 Å
O ×2; neighbours 2 Mn at 1.90–1.94 Å, 3 Li at 2.01 Å
O ×2; neighbours 3 Mn at 1.92–2.22 Å, 3 Li at 2.08–2.14 Å
O ×2; neighbours 3 Mn at 1.93–2.24 Å, 3 Li at 2.07–2.16 Å
O ×2; neighbours 2 Mn at 1.91–1.94 Å, 4 Li at 2.00–2.49 Å
O ×2; neighbours 3 Mn at 1.92–2.23 Å, 3 Li at 2.09–2.18 Å
Volume 279.4 Å³ per formula unit, formation energy -2.186 eV/atom